Relaxed crystal structures (computed, ±0.7 kcal/mol per atom)

### BaNb7O9
Space group P4/mmm (No. 123), 17 atoms in the conventional cell
Cell: a = 4.178 Å, c = 12.389 Å
Ba ×1 at 0.0000 0.0000 0.0000
Nb ×1 at 0.5000 0.5000 0.5000
Nb ×4 at 0.5000 0.0000 0.3288
Nb ×2 at 0.5000 0.5000 0.1683
O ×2 at 0.0000 0.5000 0.5000
O ×2 at 0.0000 0.0000 0.3345
O ×4 at 0.0000 0.5000 0.1607
O ×1 at 0.5000 0.5000 0.0000
Volume 216.2 Å³ per formula unit, formation energy -983 kcal/mol

---

### BaNb4O6
Space group P4/mmm (No. 123), 11 atoms in the conventional cell
Cell: a = 4.168 Å, c = 8.185 Å
Ba ×1 at 0.5000 0.5000 0.0000
Nb ×2 at 0.0000 0.5000 0.5000
Nb ×2 at 0.0000 0.0000 0.2537
O ×1 at 0.0000 0.0000 0.0000
O ×4 at 0.0000 0.5000 0.2431
O ×1 at 0.5000 0.5000 0.5000
Volume 142.2 Å³ per formula unit, formation energy -676 kcal/mol